## Lowest-energy products of mixtures of solids, 0 K (calculated, machine-learned potential)

BeTe + Al2Te3: no products of lower energy found

CdS + ThS2: no products of lower energy found


## Solid-state reactions, energies at 0 K

3 BeTe + Sc2O3 → 3 BeO + Sc2Te3   -2.87 ± 0.3 eV
3 CdF2 + 2 LaN → Cd3N2 + 2 LaF3   -5.80 ± 0.4 eV
3 SrCl2 + 2 NdBr3 → 3 SrBr2 + 2 NdCl3   -0.10 ± 0.12 eV
2 BaS + HfI4 → 2 BaI2 + HfS2   -3.03 ± 0.2 eV